Polymorphs of LiLa4MnO8 (computed, ±7 meV/atom)

1) I4_1/amd, 182.7 Å³ per formula unit, energy above the lowest 0 meV/atom; a = 5.324 Å, c = 25.792 Å; origin choice 2
   Li (0.500, 0.750, 0.375): 6 O at 1.90–2.32 Å
   La (0.500, 0.750, 0.556): 9 O at 2.34–2.72 Å
   La (0.000, 0.750, 0.443): 9 O at 2.39–2.72 Å
   Mn (0.000, 0.750, 0.625): 6 O at 1.86–2.30 Å
   O (0.500, 0.750, 0.465): 1 Li at 2.32 Å, 5 La at 2.34–2.72 Å
   O (0.500, 0.250, 0.214): 1 Mn at 2.30 Å, 5 La at 2.39–2.72 Å
   O (0.247, 0.497, 0.375): 1 Mn at 1.86 Å, 1 Li at 1.90 Å, 4 La at 2.57–2.59 Å

2) Cmmm, 182.7 Å³ per formula unit, energy above the lowest 0 meV/atom; a = 5.323 Å, b = 12.897 Å, c = 5.323 Å
   Li (0.500, 0.000, 0.000): 6 O at 1.90–2.33 Å
   La (0.000, 0.862, 0.000): 9 O at 2.35–2.72 Å
   La (0.500, 0.864, 0.500): 9 O at 2.39–2.72 Å
   Mn (0.500, 0.500, 0.500): 6 O at 1.86–2.30 Å
   O (0.000, 0.822, 0.500): 1 Mn at 2.30 Å, 5 La at 2.39–2.72 Å
   O (0.500, 0.820, 0.000): 1 Li at 2.33 Å, 5 La at 2.35–2.72 Å
   O (0.248, 0.000, 0.254): 1 Mn at 1.86 Å, 1 Li at 1.90 Å, 4 La at 2.57–2.59 Å


Polymorphs of LiLaAu2

A) R-3m, 86.9 Å³ per formula unit, relative energy 0 meV/atom
   Li: 6 Au at 2.70 Å, 6 La at 3.58 Å
   La: 8 Au at 3.13–3.15 Å, 6 Li at 3.58 Å, 6 La at 4.53 Å
   Au: 3 Li at 2.70 Å, 3 Au at 2.95 Å, 4 La at 3.13–3.15 Å

B) Fm-3m, 88.6 Å³ per formula unit, relative energy 88 meV/atom
   Li: 8 Au at 3.06 Å, 6 La at 3.54 Å
   La: 8 Au at 3.06 Å, 6 Li at 3.54 Å, 12 La at 5.00 Å
   Au: 4 La at 3.06 Å, 4 Li at 3.06 Å


Polymorphs of LiLaNb4O12 (±3 kcal/mol)

1) I4/mmm, 240.0 Å³ per formula unit, relative energy 13.1 kcal/mol; a = 5.515 Å, c = 15.783 Å
   La: 12 O at 2.63–2.76 Å
   Nb: 6 O at 1.91–2.04 Å
   O: 2 Nb at 1.91–2.04 Å, 0 to 2 La at 2.63–2.76 Å
2) P1, 237.7 Å³ per formula unit, relative energy 0.0 kcal/mol; a = 5.479 Å, b = 5.560 Å, c = 7.804 Å, α = 90.6 °, β = 90.1 °, γ = 91.3 °
   Li: 5 O at 2.09–2.26 Å
   La: 12 O at 2.36–3.21 Å
   Nb: 6 O at 1.80–2.25 Å
   O: 2 Nb at 1.80–2.25 Å, 0 to 2 La at 2.36–3.21 Å, 0 to 1 Li at 2.09–2.26 Å
3) P1, 236.1 Å³ per formula unit, relative energy 1.4 kcal/mol; a = 7.719 Å, b = 9.621 Å, c = 11.031 Å, α = 108.3 °, β = 90.4 °, γ = 113.0 °
   Li: 5 to 6 O at 1.95–2.44 Å
   La: 11 to 12 O at 2.44–3.41 Å
   Nb: 6 O at 1.78–2.36 Å
   O: 2 Nb at 1.78–2.36 Å, 0 to 2 La at 2.44–3.41 Å, 0 to 1 Li at 1.95–2.44 Å


Polymorphs of LiLaO2 (±7 meV/atom)

A) P2_1/c, 51.8 Å³ per formula unit, relative energy 0 meV/atom
   Li: 4 O at 1.90–2.13 Å
   La: 7 O at 2.41–2.55 Å
   O: 2 Li at 2.13 Å, 4 La at 2.48–2.55 Å
   O: 2 Li at 1.90–2.00 Å, 3 La at 2.41–2.50 Å
B) P2_1/c, 61.0 Å³ per formula unit, relative energy 27 meV/atom
   Li: 3 O at 1.86–1.94 Å
   La: 6 O at 2.35–2.53 Å
   O: 1 Li at 1.86 Å, 3 La at 2.35–2.45 Å
   O: 2 Li at 1.91–1.94 Å, 3 La at 2.45–2.53 Å